# Isostructural Pm2XTl, X = Zn, Cd and Hg, Fm-3m (No. 225) (calculated, from a machine-learned potential, ±5 kJ/mol per atom)

| compound | a (Å) | volume per formula unit (Å³) | X–Pm distance (Å) | formation energy from the elements (kJ/mol) |
| --- | --- | --- | --- | --- |
| Pm2ZnTl | 7.475 | 104.4 | 3.24 | -173 |
| Pm2CdTl | 7.593 | 109.4 | 3.29 | -183 |
| Pm2HgTl | 7.567 | 108.3 | 3.28 | -233 |

# Isostructural PrZSn, Z = Ni, Pd and Pt, Pnma (No. 62) (±0.05 eV per atom)

| compound | a (Å) | b (Å) | c (Å) | volume per formula unit (Å³) | Z–Sn distance (Å) | formation energy from the elements (eV per formula unit) |
| --- | --- | --- | --- | --- | --- | --- |
| PrNiSn | 7.458 | 4.582 | 7.513 | 64.2 | 2.63 | -2.29 |
| PrPdSn | 7.416 | 4.669 | 7.886 | 68.3 | 2.70 | -3.15 |
| PrPtSn | 7.378 | 4.607 | 7.950 | 67.6 | 2.70 | -3.48 |

# Isostructural MgSm4L, L = Ni, Pd and Pt, F-43m (No. 216)

| compound | a (Å) | volume per formula unit (Å³) | L–Sm distance (Å) | formation energy (eV per formula unit) |
| --- | --- | --- | --- | --- |
| MgSm4Ni | 13.750 | 162.5 | 2.82 | -1.07 |
| MgSm4Pd | 13.945 | 169.5 | 2.89 | -2.01 |
| MgSm4Pt | 13.950 | 169.7 | 2.88 | -2.81 |